## Relaxed crystal structures (computed, from a machine-learned potential, ±0.7 kcal/mol per atom)

### CuTeO4
Space group P2_1/c (No. 14), 48 atoms in the conventional cell
Cell: a = 6.587 Å, b = 8.661 Å, c = 12.033 Å, β = 92.71 °
Cu ×4; neighbours 4 O at 1.91–1.96 Å
Cu ×4; neighbours 5 O at 1.92–2.40 Å
Te ×4; neighbours 4 O at 1.80–1.82 Å
Te ×4; neighbours 4 O at 1.79–1.84 Å
O ×4; neighbours 1 Te at 1.81 Å, 1 Cu at 1.94 Å
O ×4; neighbours 1 Te at 1.82 Å, 2 Cu at 1.94–2.40 Å
O ×4; neighbours 1 Te at 1.82 Å, 1 Cu at 1.93 Å
O ×4; neighbours 1 Te at 1.81 Å, 1 Cu at 1.92 Å
O ×4; neighbours 1 Te at 1.83 Å, 1 Cu at 1.96 Å
O ×4; neighbours 1 Te at 1.84 Å, 1 Cu at 1.96 Å
O ×4; neighbours 1 Te at 1.80 Å, 1 Cu at 1.91 Å
O ×4; neighbours 1 Te at 1.79 Å, 1 Cu at 1.94 Å
Volume 85.7 Å³ per formula unit, formation energy -109 kcal/mol

### Cu3Te2O10
Space group P-1 (No. 2), 15 atoms in the conventional cell
Cell: a = 4.970 Å, b = 5.362 Å, c = 7.488 Å, α = 78.74 °, β = 77.79 °, γ = 81.25 °
Cu ×1; neighbours 6 O at 1.96–2.41 Å
Cu ×2; neighbours 5 O at 1.83–2.37 Å
Te ×2; neighbours 6 O at 1.90–1.96 Å
O ×2; neighbours 2 Cu at 1.86–1.96 Å, 1 Te at 1.94 Å
O ×2; neighbours 3 Cu at 1.83–2.41 Å, 1 Te at 1.94 Å
O ×2; neighbours 2 Te at 1.93–1.96 Å
O ×2; neighbours 2 Cu at 1.89–1.97 Å, 1 Te at 1.95 Å
O ×2; neighbours 1 Cu at 1.84 Å, 1 Te at 1.90 Å
Volume 190.0 Å³ per formula unit, formation energy -255 kcal/mol

### Cu3Te2O10
Space group P-1 (No. 2), 15 atoms in the conventional cell
Cell: a = 5.086 Å, b = 5.386 Å, c = 7.615 Å, α = 108.42 °, β = 97.00 °, γ = 105.32 °
Cu ×1; neighbours 6 O at 1.92–2.45 Å
Cu ×2; neighbours 6 O at 1.92–2.09 Å
Te ×2; neighbours 6 O at 1.85–2.02 Å
O ×2; neighbours 1 Te at 1.94 Å, 3 Cu at 2.00–2.45 Å
O ×2; neighbours 3 Cu at 1.95–2.09 Å, 1 Te at 2.02 Å
O ×2; neighbours 2 Te at 1.91–1.98 Å
O ×2; neighbours 2 Cu at 1.92–1.96 Å, 1 Te at 1.96 Å
O ×2; neighbours 1 Te at 1.85 Å, 1 Cu at 1.92 Å
Volume 186.0 Å³ per formula unit, formation energy -246 kcal/mol

### CuTeO5
Space group P2_12_12_1 (No. 19), 28 atoms in the conventional cell
Cell: a = 4.694 Å, b = 7.788 Å, c = 9.567 Å
Cu ×4; neighbours 4 O at 1.87–2.01 Å
Te ×4; neighbours 5 O at 1.81–2.06 Å
O ×4; neighbours 1 O at 1.44 Å, 1 Te at 1.97 Å
O ×4; neighbours 2 Te at 1.86–2.06 Å
O ×4; neighbours 1 Te at 1.82 Å, 1 Cu at 1.87 Å
O ×4; neighbours 1 O at 1.44 Å, 2 Cu at 1.90–2.00 Å
O ×4; neighbours 1 Te at 1.81 Å, 1 Cu at 2.01 Å
Volume 87.4 Å³ per formula unit, formation energy -80 kcal/mol

### CuTeO3
Space group Pnma (No. 62), 20 atoms in the conventional cell
Cell: a = 5.961 Å, b = 7.198 Å, c = 5.622 Å
Cu ×4; neighbours 4 O at 1.92–2.04 Å
Te ×4; neighbours 3 O at 1.91 Å
O ×8; neighbours 1 Te at 1.91 Å, 1 Cu at 1.92 Å
O ×4; neighbours 1 Te at 1.91 Å, 2 Cu at 2.04 Å
Volume 60.3 Å³ per formula unit, formation energy -117 kcal/mol

### Cu2Te3O8
Space group C2/c (No. 15), 52 atoms in the conventional cell
Cell: a = 11.791 Å, b = 5.251 Å, c = 12.151 Å, β = 100.53 °
Cu ×8; neighbours 5 O at 1.91–2.17 Å
Te ×4; neighbours 4 O at 1.87–2.08 Å
Te ×8; neighbours 4 O at 1.86–2.20 Å
O ×8; neighbours 2 Te at 1.92–2.20 Å, 1 Cu at 2.10 Å
O ×8; neighbours 1 Te at 1.86 Å, 2 Cu at 1.99–2.17 Å
O ×8; neighbours 1 Cu at 1.95 Å, 2 Te at 1.98–2.08 Å
O ×8; neighbours 1 Te at 1.87 Å, 1 Cu at 1.91 Å
Volume 184.9 Å³ per formula unit, formation energy -315 kcal/mol

### Cu3Ti3Te2O16
Space group Cm (No. 8), 48 atoms in the conventional cell
Cell: a = 10.153 Å, b = 5.945 Å, c = 9.062 Å, β = 91.17 °
Ti ×4; neighbours 6 O at 1.89–2.04 Å
Ti ×2; neighbours 6 O at 1.81–2.06 Å
Cu ×2; neighbours 6 O at 1.91–2.22 Å
Cu ×4; neighbours 6 O at 1.93–2.07 Å
Te ×2; neighbours 6 O at 1.88–1.97 Å
Te ×2; neighbours 6 O at 1.87–1.95 Å
O ×4; neighbours 1 Te at 1.92 Å, 1 Ti at 1.97 Å, 1 Cu at 2.07 Å
O ×2; neighbours 1 Te at 1.97 Å, 2 Ti at 2.03 Å
O ×2; neighbours 2 Ti at 1.92 Å, 1 Cu at 1.94 Å
O ×2; neighbours 2 Ti at 1.89 Å, 1 Cu at 1.91 Å
O ×2; neighbours 1 Ti at 1.81 Å, 2 Cu at 1.99 Å
O ×4; neighbours 1 Ti at 1.91 Å, 1 Te at 1.93 Å, 1 Cu at 2.22 Å
O ×2; neighbours 1 Te at 1.94 Å, 2 Ti at 2.04 Å
O ×2; neighbours 1 Te at 1.88 Å, 2 Cu at 1.99 Å
O ×4; neighbours 1 Te at 1.95 Å, 1 Cu at 2.01 Å, 1 Ti at 2.06 Å
O ×2; neighbours 2 Cu at 1.93 Å, 1 Ti at 1.99 Å
O ×4; neighbours 1 Te at 1.87 Å, 1 Ti at 1.98 Å, 1 Cu at 2.08 Å
O ×2; neighbours 1 Te at 1.95 Å, 2 Cu at 1.98 Å
Volume 273.4 Å³ per formula unit, formation energy -911 kcal/mol

### ZnCu2Te2O8
Space group P2_1/c (No. 14), 52 atoms in the conventional cell
Cell: a = 5.863 Å, b = 9.030 Å, c = 12.543 Å, β = 101.68 °
Zn ×4; neighbours 5 O at 1.98–2.19 Å
Cu ×4; neighbours 5 O at 1.94–2.45 Å
Cu ×4; neighbours 4 O at 1.88–1.99 Å
Te ×4; neighbours 6 O at 1.86–2.09 Å
Te ×4; neighbours 3 O at 1.87 Å
O ×4; neighbours 1 Te at 1.87 Å, 1 Cu at 1.99 Å, 1 Zn at 2.09 Å
O ×4; neighbours 1 Te at 1.86 Å, 1 Cu at 1.88 Å
O ×4; neighbours 1 Te at 1.88 Å, 2 Zn at 2.06–2.11 Å, 1 Cu at 2.45 Å
O ×4; neighbours 2 Te at 1.99–2.09 Å, 1 Cu at 1.99 Å
O ×4; neighbours 1 Te at 1.87 Å, 1 Cu at 1.94 Å, 1 Zn at 2.19 Å
O ×4; neighbours 1 Te at 1.94 Å, 2 Cu at 1.96–2.04 Å
O ×4; neighbours 1 Te at 1.86 Å, 1 Cu at 1.94 Å
O ×4; neighbours 1 Te at 1.88 Å, 1 Cu at 1.92 Å, 1 Zn at 1.98 Å
Volume 162.6 Å³ per formula unit, formation energy -323 kcal/mol